Crystal structure (computed, ±0.05 eV per atom)

### Ni5LaH6
Space group P3m1 (No. 156), 12 atoms in the conventional cell
Cell: a = 5.326 Å, c = 4.220 Å
La ×1; neighbours 12 H at 2.54–2.84 Å
Ni ×3; neighbours 3 H at 1.63 Å
Ni ×1; neighbours 6 H at 1.65–1.94 Å
Ni ×1; neighbours 3 H at 1.66 Å
H ×3; neighbours 3 Ni at 1.63–1.66 Å, 2 La at 2.66 Å
H ×3; neighbours 3 Ni at 1.64–1.94 Å, 2 La at 2.54–2.84 Å
Volume 103.7 Å³ per formula unit, formation energy -2.73 eV per formula unit